Polymorphs of Sr2CaWO6 (computed, from a machine-learned potential, ±6 kJ/mol)

a) I4/m, 136.5 Å³ per formula unit, relative energy 17.0 kJ/mol; a = 5.726 Å, c = 8.330 Å
   Sr (0.500, 0.000, 0.250): 12 O at 2.57–3.29 Å
   Ca (0.500, 0.500, 0.000): 6 O at 2.24–2.27 Å
   W (0.500, 0.500, 0.500): 6 O at 1.91 Å
   O (0.208, 0.337, 0.500): 1 W at 1.91 Å, 1 Ca at 2.27 Å, 4 Sr at 2.57–3.29 Å
   O (0.000, 0.000, 0.231): 1 W at 1.92 Å, 1 Ca at 2.24 Å, 4 Sr at 2.87 Å

b) P2_1/c, 136.9 Å³ per formula unit, relative energy 0.0 kJ/mol; a = 5.736 Å, b = 5.855 Å, c = 9.959 Å, β = 125.0 °
   Sr (0.242, 0.957, 0.751): 9 O at 2.49–3.32 Å
   Ca (0.500, 0.500, 0.000): 6 O at 2.28–2.30 Å
   W (0.000, 0.500, 0.500): 6 O at 1.92 Å
   O (0.690, 0.473, 0.273): 1 W at 1.92 Å, 1 Ca at 2.28 Å, 3 Sr at 2.49–3.32 Å
   O (0.771, 0.687, 0.540): 1 W at 1.92 Å, 1 Ca at 2.29 Å, 3 Sr at 2.51–2.86 Å
   O (0.865, 0.232, 0.548): 1 W at 1.93 Å, 1 Ca at 2.30 Å, 3 Sr at 2.52–2.89 Å

c) Fm-3m, 139.2 Å³ per formula unit, relative energy 67.7 kJ/mol; a = 8.227 Å
   Sr (0.750, 0.250, 0.250): 12 O at 2.91 Å
   Ca (0.500, 0.000, 0.000): 6 O at 2.21 Å
   W (0.500, 0.000, 0.500): 6 O at 1.91 Å
   O (0.500, 0.000, 0.268): 1 W at 1.91 Å, 1 Ca at 2.21 Å, 4 Sr at 2.91 Å

d) C2/m, 137.1 Å³ per formula unit, relative energy 10.4 kJ/mol; a = 9.928 Å, b = 5.765 Å, c = 5.835 Å, β = 124.8 °
   Sr (0.253, 0.000, 0.265): 12 O at 2.48–3.37 Å
   Ca (0.000, 0.500, 0.000): 6 O at 2.27–2.29 Å
   W (0.500, 0.500, 0.500): 6 O at 1.92 Å
   O (0.449, 0.267, 0.674): 1 W at 1.92 Å, 1 Ca at 2.27 Å, 4 Sr at 2.56–3.31 Å
   O (0.275, 0.500, 0.185): 1 W at 1.92 Å, 1 Ca at 2.29 Å, 4 Sr at 2.48–3.37 Å

---

Polymorphs of Sr2CeBiO6

a) Fm-3m, 163.4 Å³ per formula unit, energy above the lowest 181.8 kJ/mol
   Sr: 12 O at 3.07 Å
   Ce: 6 O at 2.18 Å
   Bi: 6 O at 2.16 Å
   O: 1 Bi at 2.16 Å, 1 Ce at 2.18 Å, 4 Sr at 3.07 Å

b) P-1, 154.7 Å³ per formula unit, energy above the lowest 0.0 kJ/mol
   Sr: 8 O at 2.43–3.19 Å
   Ce: 6 O at 2.11–2.36 Å
   Bi: 6 O at 2.09–2.34 Å
   O: 1 Ce at 2.11–2.36 Å, 1 Bi at 2.09–2.34 Å, 2 to 3 Sr at 2.43–3.19 Å

c) P-1, 154.8 Å³ per formula unit, energy above the lowest 0.8 kJ/mol
   Sr: 8 O at 2.44–3.12 Å
   Ce: 6 O at 2.11–2.37 Å
   Bi: 6 O at 2.09–2.35 Å
   O: 1 Bi at 2.09–2.35 Å, 1 Ce at 2.11–2.37 Å, 2 to 3 Sr at 2.44–3.12 Å

---

Polymorphs of Sr2CeNbO6 (±1.5 kcal/mol)

A) Pn-3, 149.1 Å³ per formula unit, energy above the lowest 0.0 kcal/mol; a = 8.417 Å; origin choice 2
   Sr (0.250, 0.250, 0.250): 12 O at 2.97 Å
   Sr (0.750, 0.750, 0.250): 8 O at 2.49–3.07 Å
   Ce (0.500, 0.500, 0.500): 6 O at 2.33 Å
   Nb (0.000, 0.000, 0.000): 6 O at 1.99 Å
   O (0.963, 0.045, 0.229): 1 Nb at 1.99 Å, 1 Ce at 2.33 Å, 3 Sr at 2.49–3.07 Å

B) Fm-3m, 154.1 Å³ per formula unit, energy above the lowest 20.6 kcal/mol; a = 8.510 Å
   Sr (0.750, 0.750, 0.250): 12 O at 3.01 Å
   Ce (0.000, 0.000, 0.000): 6 O at 2.28 Å
   Nb (0.500, 0.500, 0.500): 6 O at 1.97 Å
   O (0.268, 0.000, 0.000): 1 Nb at 1.97 Å, 1 Ce at 2.28 Å, 4 Sr at 3.01 Å

---

Polymorphs of Sr2CoCu2YO7 (±7 meV/atom)

1) Fmmm, 166.1 Å³ per formula unit, relative energy 4 meV/atom; a = 7.621 Å, b = 7.661 Å, c = 22.765 Å
   Sr: 9 O at 2.37–2.91 Å
   Y: 8 O at 2.37–2.41 Å
   Co: 4 O at 1.81–1.95 Å
   Cu: 5 O at 1.91–2.35 Å
   O: 0 to 2 Cu at 1.91–2.35 Å, 0 to 2 Y at 2.37–2.41 Å, 2 to 4 Sr at 2.37–2.91 Å, 0 to 2 Co at 1.81–1.95 Å
2) Ima2, 165.6 Å³ per formula unit, relative energy 0 meV/atom; a = 22.695 Å, b = 5.434 Å, c = 5.372 Å
   Sr: 9 O at 2.41–3.01 Å
   Y: 8 O at 2.35–2.42 Å
   Co: 4 O at 1.82–1.93 Å
   Cu: 5 O at 1.92–2.33 Å
   O: 0 to 2 Co at 1.82–1.93 Å, 2 to 4 Sr at 2.41–3.01 Å, 0 to 2 Cu at 1.92–2.33 Å, 0 to 2 Y at 2.35–2.42 Å